Crystal structures (calculated, ±5 kJ/mol per atom)

CaAu2Sn
Space group Fm-3m (No. 225), 16 atoms in the conventional cell
Cell: a = 6.924 Å
Ca ×4 at 0.0000 0.0000 0.0000; neighbours 8 Au at 3.00 Å, 6 Sn at 3.46 Å
Sn ×4 at 0.0000 0.0000 0.5000; neighbours 8 Au at 3.00 Å, 6 Ca at 3.46 Å
Au ×8 at 0.2500 0.7500 0.7500; neighbours 4 Sn at 3.00 Å, 4 Ca at 3.00 Å
Volume 83.0 Å³ per formula unit, formation energy -196 kJ/mol

Zn2Nb2SiS5O24
Space group P1 (No. 1), 102 atoms in the conventional cell
Cell: a = 8.563 Å, b = 8.586 Å, c = 22.017 Å, α = 90.47 °, β = 90.05 °, γ = 119.86 °
Nb: neighbours 6 O at 1.78–2.14 Å
Zn: neighbours 6 O at 1.87–2.22 Å
Si: neighbours 4 O at 1.54–1.76 Å
S: neighbours 4 O at 1.42–1.59 Å
O: neighbours 0 to 1 S at 1.42–1.59 Å, 0 to 1 Zn at 1.87–2.22 Å, 0 to 1 Nb at 1.78–2.14 Å, 0 to 1 Si at 1.54–1.76 Å
Volume 467.9 Å³ per formula unit, formation energy -6273 kJ/mol

BaErFe4O7
Space group C2 (No. 5), 26 atoms in the conventional cell
Cell: a = 8.649 Å, b = 9.159 Å, c = 6.133 Å, β = 133.71 °
Ba ×2 at 0.0000 0.2539 0.5000; neighbours 10 O at 2.69–3.62 Å
Er ×2 at 0.0000 0.0025 0.0000; neighbours 6 O at 2.22–2.27 Å
Fe ×4 at 0.5246 0.1147 0.2580; neighbours 4 O at 1.91–2.02 Å
Fe ×4 at 0.2411 0.3796 0.2208; neighbours 4 O at 1.95–2.04 Å
O ×4 at 0.1994 0.4785 0.8990; neighbours 2 Fe at 1.91–1.97 Å, 1 Er at 2.23 Å, 1 Ba at 2.71 Å
O ×4 at 0.1962 0.0282 0.4939; neighbours 2 Fe at 1.92–1.97 Å, 1 Er at 2.24 Å, 2 Ba at 2.69–3.62 Å
O ×2 at 0.0000 0.2445 0.0000; neighbours 2 Fe at 1.95 Å, 1 Er at 2.22 Å, 2 Ba at 3.07 Å
O ×2 at 0.5000 0.2549 0.0000; neighbours 2 Fe at 1.93 Å, 1 Er at 2.27 Å, 2 Ba at 3.13 Å
O ×2 at 0.5000 0.2446 0.5000; neighbours 4 Fe at 2.02–2.04 Å
Volume 175.6 Å³ per formula unit, formation energy -2781 kJ/mol